## Relaxed crystal structures (computed, ±0.7 kcal/mol per atom)

### Rb3LaBr6
Space group P2_1/c (No. 14), 40 atoms in the conventional cell
Cell: a = 14.132 Å, b = 8.434 Å, c = 13.336 Å, β = 108.55 °
Rb ×4 at 0.6831 0.5641 0.2380; neighbours 8 Br at 3.25–3.87 Å
Rb ×4 at 0.9073 0.0617 0.1461; neighbours 9 Br at 3.41–4.13 Å
Rb ×4 at 0.6817 0.0738 0.3869; neighbours 8 Br at 3.42–3.77 Å
La ×2 at 0.5000 0.0000 0.0000; neighbours 6 Br at 2.92–2.95 Å
La ×2 at 0.0000 0.0000 0.5000; neighbours 6 Br at 2.88–2.96 Å
Br ×4 at 0.8760 0.4952 0.1345; neighbours 1 La at 2.88 Å, 4 Rb at 3.47–3.68 Å
Br ×4 at 0.6612 0.7131 0.4951; neighbours 1 La at 2.92 Å, 4 Rb at 3.42–4.13 Å
Br ×4 at 0.6622 0.2137 0.1129; neighbours 1 La at 2.93 Å, 4 Rb at 3.36–3.77 Å
Br ×4 at 0.4991 0.3539 0.2988; neighbours 1 La at 2.95 Å, 4 Rb at 3.42–3.47 Å
Br ×4 at 0.8554 0.8292 0.3312; neighbours 1 La at 2.90 Å, 4 Rb at 3.25–3.97 Å
Br ×4 at 0.8990 0.2960 0.4020; neighbours 1 La at 2.96 Å, 5 Rb at 3.44–3.98 Å
Volume 376.7 Å³ per formula unit, formation energy -489 kcal/mol

### Rb2Ca2Be3F12
Space group P2_13 (No. 198), 76 atoms in the conventional cell
Cell: a = 10.457 Å
Rb ×4 at 0.5431 0.5431 0.5431; neighbours 12 F at 2.92–3.51 Å
Rb ×4 at 0.3060 0.3060 0.3060; neighbours 12 F at 2.96–3.49 Å
Ca ×4 at 0.8272 0.8272 0.8272; neighbours 6 F at 2.22–2.25 Å
Ca ×4 at 0.0870 0.0870 0.0870; neighbours 6 F at 2.23–2.26 Å
Be ×12 at 0.5078 0.7260 0.8735; neighbours 4 F at 1.54 Å
F ×12 at 0.5111 0.5903 0.8159; neighbours 1 Be at 1.54 Å, 1 Ca at 2.26 Å, 2 Rb at 2.92–3.49 Å
F ×12 at 0.7715 0.0136 0.9134; neighbours 1 Be at 1.54 Å, 1 Ca at 2.22 Å, 2 Rb at 2.99–3.34 Å
F ×12 at 0.5431 0.3232 0.7246; neighbours 1 Be at 1.54 Å, 1 Ca at 2.23 Å, 2 Rb at 2.98–3.08 Å
F ×12 at 0.6421 0.7657 0.9185; neighbours 1 Be at 1.54 Å, 1 Ca at 2.25 Å, 2 Rb at 2.96–3.51 Å
Volume 285.9 Å³ per formula unit, formation energy -1628 kcal/mol

---

## Relaxed crystal structures (±1.2 kcal/mol per atom)

### Sm2Pt6P3
Space group I4_1/amd (No. 141), 44 atoms in the conventional cell, origin choice 2
Cell: a = 4.082 Å, c = 45.183 Å
Sm ×8 at 0.0000 0.7500 0.9246
P ×8 at 0.0000 0.2500 0.2003
P ×4 at 0.5000 0.2500 0.1250
Pt ×8 at 0.0000 0.2500 0.2722
Pt ×8 at 0.5000 0.7500 0.2740
Pt ×8 at 0.0000 0.2500 0.1491
Volume 188.3 Å³ per formula unit, formation energy -253 kcal/mol

### SrCaHf4O12
Space group Amm2 (No. 38), 36 atoms in the conventional cell
Cell: a = 8.303 Å, b = 8.428 Å, c = 7.672 Å
Sr ×2 at 0.5000 0.5000 0.5590
Ca ×2 at 0.0000 0.5000 0.9517
Hf ×8 at 0.2337 0.7238 0.2492
O ×8 at 0.2839 0.7985 0.0037
O ×4 at 0.2617 0.5000 0.7917
O ×4 at 0.1921 0.5000 0.1796
O ×4 at 0.0000 0.2842 0.7713
O ×4 at 0.5000 0.7220 0.2520
Volume 268.4 Å³ per formula unit, formation energy -1236 kcal/mol

### Mn3Ni20P6
Space group Fm-3m (No. 225), 116 atoms in the conventional cell
Cell: a = 11.008 Å
Mn ×8 at 0.7500 0.7500 0.2500
Mn ×4 at 0.0000 0.0000 0.5000
Ni ×32 at 0.1173 0.6173 0.3827
Ni ×48 at 0.6743 0.0000 0.1743
P ×24 at 0.0000 0.7353 0.5000
Volume 333.5 Å³ per formula unit, formation energy -300 kcal/mol

### MgCo6O10F2
Space group Pm (No. 6), 19 atoms in the conventional cell
Cell: a = 4.836 Å, b = 2.830 Å, c = 13.285 Å, β = 98.12 °
Mg ×1 at 0.4097 0.5000 0.3191
Co ×1 at 0.0466 0.5000 0.9858
Co ×1 at 0.9142 0.5000 0.3719
Co ×1 at 0.0244 0.5000 0.6658
Co ×1 at 0.6084 0.0000 0.1301
Co ×1 at 0.4636 0.0000 0.5221
Co ×1 at 0.4920 0.0000 0.8391
O ×1 at 0.1889 0.0000 0.9195
O ×1 at 0.1547 0.0000 0.5975
O ×1 at 0.3432 0.5000 0.7583
O ×1 at 0.3824 0.5000 0.0763
O ×1 at 0.2632 0.5000 0.4520
O ×1 at 0.6687 0.5000 0.5819
O ×1 at 0.6961 0.5000 0.2288
O ×1 at 0.6986 0.5000 0.9000
O ×1 at 0.9092 0.0000 0.0582
O ×1 at 0.6643 0.0000 0.4047
F ×1 at 0.1602 0.0000 0.2773
F ×1 at 0.8698 0.0000 0.7370
Volume 180.0 Å³ per formula unit, formation energy -590 kcal/mol

### Ba2H3I
Space group P-3m1 (No. 164), 6 atoms in the conventional cell
Cell: a = 4.454 Å, c = 7.965 Å
Ba ×2 at 0.6667 0.3333 0.6850
H ×2 at 0.6667 0.3333 0.3542
H ×1 at 0.0000 0.0000 0.5000
I ×1 at 0.0000 0.0000 0.0000
Volume 136.8 Å³ per formula unit, formation energy -145 kcal/mol

### KBiP2S7
Space group P2_1/c (No. 14), 44 atoms in the conventional cell
Cell: a = 9.429 Å, b = 12.259 Å, c = 9.079 Å, β = 90.47 °
K ×4 at 0.6161 0.3089 0.1265
Bi ×4 at 0.1604 0.3636 0.8758
P ×4 at 0.2788 0.3970 0.5186
P ×4 at 0.8198 0.4620 0.8005
S ×4 at 0.8465 0.1961 0.3501
S ×4 at 0.3868 0.2935 0.3888
S ×4 at 0.3353 0.0292 0.5742
S ×4 at 0.0921 0.1726 0.0704
S ×4 at 0.9976 0.9460 0.3138
S ×4 at 0.2525 0.5522 0.4203
S ×4 at 0.3787 0.0534 0.2063
Volume 262.4 Å³ per formula unit, formation energy -139 kcal/mol

### NaSrEuSeO6
Space group F-43m (No. 216), 40 atoms in the conventional cell
Cell: a = 7.999 Å
Na ×4 at 0.7500 0.7500 0.2500
Sr ×4 at 0.7500 0.7500 0.7500
Eu ×4 at 0.5000 0.5000 0.5000
Se ×4 at 0.5000 0.0000 0.5000
O ×24 at 0.2226 0.5000 0.5000
Volume 128.0 Å³ per formula unit, formation energy -503 kcal/mol

### Li9Co5Mn2O16
Space group P-1 (No. 2), 32 atoms in the conventional cell
Cell: a = 4.949 Å, b = 7.421 Å, c = 7.425 Å, α = 81.54 °, β = 83.72 °, γ = 71.29 °
Li ×2 at 0.5025 0.6866 0.9397
Li ×2 at 0.5082 0.9334 0.1891
Li ×2 at 0.4972 0.5647 0.3224
Li ×2 at 0.5142 0.8034 0.5551
Li ×1 at 0.0000 0.5000 0.5000
Mn ×2 at 0.0016 0.7459 0.7460
Co ×1 at 0.0000 0.0000 0.0000
Co ×2 at 0.9987 0.6253 0.1272
Co ×2 at 0.9993 0.8732 0.3747
O ×2 at 0.7723 0.5945 0.7301
O ×2 at 0.7806 0.8392 0.9657
O ×2 at 0.7780 0.4620 0.0952
O ×2 at 0.7738 0.7232 0.3331
O ×2 at 0.7693 0.3278 0.4630
O ×2 at 0.7840 0.2123 0.8424
O ×2 at 0.7810 0.0881 0.2157
O ×2 at 0.7799 0.9589 0.5935
Volume 254.9 Å³ per formula unit, formation energy -1412 kcal/mol